## Relaxed crystal structure (calculated, from a machine-learned potential, ±0.03 eV/atom)

TmAl3B4O12
Space group R32 (No. 155), 60 atoms in the conventional cell
Cell: a = 9.244 Å, c = 7.177 Å
Tm ×3 at 0.0000 0.0000 0.0000; neighbours 12 O at 2.29–3.04 Å
Al ×9 at 0.6667 0.8891 0.3333; neighbours 6 O at 1.86–1.92 Å
B ×9 at 0.5566 0.5566 0.5000; neighbours 3 O at 1.37 Å
B ×3 at 0.0000 0.0000 0.5000; neighbours 3 O at 1.38 Å
O ×9 at 0.0000 0.5918 0.5000; neighbours 1 B at 1.37 Å, 2 Al at 1.92 Å, 2 Tm at 3.04 Å
O ×9 at 0.0000 0.8510 0.5000; neighbours 1 B at 1.38 Å, 2 Al at 1.91 Å
O ×18 at 0.1505 0.4506 0.4801; neighbours 1 B at 1.37 Å, 1 Al at 1.86 Å, 1 Tm at 2.29 Å
Volume 177.0 Å³ per formula unit, formation energy -3.223 eV/atom